Crystal structures (calculated, ±0.05 eV per atom)

### C9H18ClN3S6Te
Space group Pna2_1 (No. 33), 152 atoms in the conventional cell
Cell: a = 9.067 Å, b = 14.847 Å, c = 13.543 Å
Te ×4 at 0.1765 0.9670 0.9988; neighbours 6 S at 2.53–2.81 Å, 1 Cl at 2.68 Å
H ×4 at 0.5633 0.7527 0.6870; neighbours 1 C at 1.09 Å
H ×4 at 0.3767 0.7892 0.6860; neighbours 1 C at 1.09 Å
H ×4 at 0.4402 0.7146 0.7794; neighbours 1 C at 1.09 Å
H ×4 at 0.6487 0.9584 0.7536; neighbours 1 C at 1.09 Å
H ×4 at 0.7196 0.8896 0.8493; neighbours 1 C at 1.09 Å
H ×4 at 0.7181 0.8494 0.7261; neighbours 1 C at 1.08 Å
H ×4 at 0.5519 0.0126 0.1208; neighbours 1 C at 1.09 Å
H ×4 at 0.5928 0.9472 0.2267; neighbours 1 C at 1.09 Å
H ×4 at 0.7132 0.0363 0.1930; neighbours 1 C at 1.09 Å
H ×4 at 0.6704 0.8185 0.0037; neighbours 1 C at 1.09 Å
H ×4 at 0.6966 0.7818 0.1266; neighbours 1 C at 1.09 Å
H ×4 at 0.5348 0.8441 0.0940; neighbours 1 C at 1.09 Å
H ×4 at 0.2735 0.3117 0.9576; neighbours 1 C at 1.09 Å
H ×4 at 0.0901 0.3457 0.9851; neighbours 1 C at 1.09 Å
H ×4 at 0.1693 0.3728 0.8686; neighbours 1 C at 1.09 Å
H ×4 at 0.9340 0.3077 0.8195; neighbours 1 C at 1.09 Å
H ×4 at 0.0625 0.2625 0.7340; neighbours 1 C at 1.09 Å
H ×4 at 0.9351 0.1899 0.7947; neighbours 1 C at 1.09 Å
C ×4 at 0.4703 0.7716 0.7330; neighbours 3 H at 1.09 Å, 1 N at 1.46 Å
C ×4 at 0.6585 0.8893 0.7800; neighbours 3 H at 1.08 Å, 1 N at 1.46 Å
C ×4 at 0.6409 0.9838 0.1650; neighbours 3 H at 1.09 Å, 1 N at 1.46 Å
C ×4 at 0.6523 0.8359 0.0808; neighbours 3 H at 1.09 Å, 1 N at 1.46 Å
C ×4 at 0.1642 0.3225 0.9269; neighbours 3 H at 1.09 Å, 1 N at 1.46 Å
C ×4 at 0.0033 0.2497 0.8026; neighbours 3 H at 1.09 Å, 1 N at 1.46 Å
C ×4 at 0.4185 0.8849 0.8574; neighbours 1 N at 1.33 Å, 2 S at 1.70–1.73 Å
C ×4 at 0.8582 0.9403 0.0718; neighbours 1 N at 1.32 Å, 2 S at 1.72–1.74 Å
C ×4 at 0.1462 0.1596 0.9193; neighbours 1 N at 1.32 Å, 2 S at 1.71–1.75 Å
S ×4 at 0.2445 0.8380 0.8707; neighbours 1 C at 1.73 Å, 1 Te at 2.66 Å
S ×4 at 0.4622 0.9794 0.9227; neighbours 1 C at 1.70 Å, 1 Te at 2.79 Å
S ×4 at 0.9489 0.8624 0.9975; neighbours 1 C at 1.74 Å, 1 Te at 2.58 Å
S ×4 at 0.9490 0.0387 0.0990; neighbours 1 C at 1.72 Å, 1 Te at 2.69 Å
S ×4 at 0.0878 0.0631 0.8565; neighbours 1 C at 1.75 Å, 1 Te at 2.53 Å
S ×4 at 0.2522 0.1494 0.0232; neighbours 1 C at 1.71 Å, 1 Te at 2.81 Å
N ×4 at 0.5128 0.8486 0.7940; neighbours 3 C at 1.33–1.46 Å
N ×4 at 0.7249 0.9214 0.1042; neighbours 3 C at 1.32–1.46 Å
N ×4 at 0.1075 0.2391 0.8841; neighbours 3 C at 1.32–1.46 Å
Cl ×4 at 0.2679 0.8900 0.1668; neighbours 1 Te at 2.68 Å
Volume 455.8 Å³ per formula unit, formation energy -3.22 eV per formula unit

---

### C6H24Cl9N3Sb2
Space group Pc (No. 7), 88 atoms in the conventional cell
Cell: a = 9.232 Å, b = 8.946 Å, c = 14.016 Å, β = 94.89 °
Sb ×2 at 0.9999 0.2034 0.5021; neighbours 5 Cl at 2.42–2.89 Å
Sb ×2 at 0.3249 0.7001 0.6659; neighbours 4 Cl at 2.40–2.63 Å
H ×2 at 0.7170 0.2685 0.2289; neighbours 1 N at 1.03 Å
H ×2 at 0.8926 0.2873 0.2618; neighbours 1 N at 1.03 Å
H ×2 at 0.6466 0.1017 0.5586; neighbours 1 N at 1.03 Å
H ×2 at 0.4872 0.0293 0.5747; neighbours 1 N at 1.03 Å
H ×2 at 0.0374 0.1416 0.7934; neighbours 1 N at 1.03 Å
H ×2 at 0.1272 0.1148 0.9000; neighbours 1 N at 1.03 Å
H ×2 at 0.7733 0.5240 0.2692; neighbours 1 C at 1.08 Å
H ×2 at 0.7150 0.5043 0.1454; neighbours 1 C at 1.08 Å
H ×2 at 0.9032 0.5213 0.1814; neighbours 1 C at 1.08 Å
H ×2 at 0.8618 0.1245 0.1298; neighbours 1 C at 1.08 Å
H ×2 at 0.9478 0.2936 0.0976; neighbours 1 C at 1.09 Å
H ×2 at 0.7590 0.2657 0.0643; neighbours 1 C at 1.09 Å
H ×2 at 0.5573 0.2151 0.4109; neighbours 1 C at 1.08 Å
H ×2 at 0.3812 0.1429 0.4285; neighbours 1 C at 1.09 Å
H ×2 at 0.5274 0.0191 0.4092; neighbours 1 C at 1.08 Å
H ×2 at 0.3798 0.2697 0.5852; neighbours 1 C at 1.09 Å
H ×2 at 0.5335 0.2460 0.6704; neighbours 1 C at 1.09 Å
H ×2 at 0.5494 0.3501 0.5632; neighbours 1 C at 1.09 Å
H ×2 at 0.2748 0.0522 0.7736; neighbours 1 C at 1.09 Å
H ×2 at 0.3468 0.2050 0.8451; neighbours 1 C at 1.09 Å
H ×2 at 0.2528 0.2400 0.7312; neighbours 1 C at 1.09 Å
H ×2 at 0.1751 0.3740 0.9197; neighbours 1 C at 1.09 Å
H ×2 at 0.0863 0.4064 0.8039; neighbours 1 C at 1.09 Å
H ×2 at 0.9852 0.3388 0.8984; neighbours 1 C at 1.09 Å
C ×2 at 0.8000 0.4787 0.2012; neighbours 3 H at 1.08 Å, 1 N at 1.48 Å
C ×2 at 0.8479 0.2437 0.1184; neighbours 3 H at 1.08 Å, 1 N at 1.48 Å
C ×2 at 0.4975 0.1242 0.4406; neighbours 3 H at 1.08 Å, 1 N at 1.48 Å
C ×2 at 0.4970 0.2561 0.5950; neighbours 3 H at 1.09 Å, 1 N at 1.48 Å
C ×2 at 0.2593 0.1679 0.7937; neighbours 3 H at 1.09 Å, 1 N at 1.48 Å
C ×2 at 0.0891 0.3364 0.8674; neighbours 3 H at 1.09 Å, 1 N at 1.48 Å
N ×2 at 0.8122 0.3140 0.2093; neighbours 2 H at 1.03 Å, 2 C at 1.48 Å
N ×2 at 0.5369 0.1184 0.5450; neighbours 2 H at 1.03 Å, 2 C at 1.48 Å
N ×2 at 0.1210 0.1807 0.8395; neighbours 2 H at 1.03 Å, 2 C at 1.48 Å
Cl ×2 at 0.8487 0.0075 0.4284; neighbours 1 Sb at 2.42 Å
Cl ×2 at 0.8703 0.1594 0.6573; neighbours 1 Sb at 2.60 Å
Cl ×2 at 0.8114 0.3862 0.4497; neighbours 1 Sb at 2.45 Å
Cl ×2 at 0.1564 0.4755 0.6073; neighbours 1 Sb at 2.63 Å
Cl ×2 at 0.1103 0.2266 0.3326; neighbours 1 Sb at 2.67 Å
Cl ×2 at 0.2042 0.9636 0.5454; neighbours 1 Sb at 2.89 Å
Cl ×2 at 0.5263 0.8944 0.7158; neighbours 1 Sb at 2.60 Å
Cl ×2 at 0.4615 0.6486 0.5314; neighbours 1 Sb at 2.40 Å
Cl ×2 at 0.4568 0.5293 0.7736; neighbours 1 Sb at 2.40 Å
Volume 576.7 Å³ per formula unit, formation energy -21.49 eV per formula unit

---

### C8H32Cl7N4Sb
Space group P2_12_12 (No. 18), 104 atoms in the conventional cell
Cell: a = 10.201 Å, b = 13.417 Å, c = 8.315 Å
Sb ×2 at 0.0000 0.5000 0.0697; neighbours 6 Cl at 2.53–2.82 Å
H ×4 at 0.8233 0.5696 0.3742; neighbours 1 N at 1.02 Å
H ×4 at 0.6780 0.5600 0.4644; neighbours 1 N at 1.04 Å
H ×4 at 0.7151 0.3098 0.0074; neighbours 1 N at 1.03 Å
H ×4 at 0.5773 0.2454 0.0354; neighbours 1 N at 1.03 Å
H ×4 at 0.9296 0.5885 0.6323; neighbours 1 C at 1.09 Å
H ×4 at 0.7721 0.5786 0.7228; neighbours 1 C at 1.09 Å
H ×4 at 0.8384 0.4754 0.6168; neighbours 1 C at 1.08 Å
H ×4 at 0.6950 0.7249 0.5683; neighbours 1 C at 1.09 Å
H ×4 at 0.8532 0.7355 0.4782; neighbours 1 C at 1.09 Å
H ×4 at 0.7109 0.7241 0.3549; neighbours 1 C at 1.09 Å
H ×4 at 0.6268 0.4461 0.1633; neighbours 1 C at 1.09 Å
H ×4 at 0.4796 0.3750 0.1863; neighbours 1 C at 1.09 Å
H ×4 at 0.6288 0.3334 0.2751; neighbours 1 C at 1.08 Å
H ×4 at 0.4542 0.3702 0.8955; neighbours 1 C at 1.09 Å
H ×4 at 0.6043 0.4359 0.8632; neighbours 1 C at 1.09 Å
H ×4 at 0.5807 0.3166 0.7754; neighbours 1 C at 1.08 Å
C ×4 at 0.8325 0.5560 0.6214; neighbours 3 H at 1.08 Å, 1 N at 1.48 Å
C ×4 at 0.7563 0.7021 0.4678; neighbours 3 H at 1.09 Å, 1 N at 1.48 Å
C ×4 at 0.5854 0.3718 0.1734; neighbours 3 H at 1.08 Å, 1 N at 1.48 Å
C ×4 at 0.5594 0.3632 0.8787; neighbours 3 H at 1.08 Å, 1 N at 1.48 Å
N ×4 at 0.7704 0.5926 0.4719; neighbours 2 H at 1.02–1.04 Å, 2 C at 1.48 Å
N ×4 at 0.6154 0.3159 0.0243; neighbours 2 H at 1.03 Å, 2 C at 1.48 Å
Cl ×4 at 0.2255 0.4051 0.0756; neighbours 1 Sb at 2.63 Å
Cl ×4 at 0.0973 0.6543 0.8729; neighbours 1 Sb at 2.82 Å
Cl ×4 at 0.9238 0.3884 0.2959; neighbours 1 Sb at 2.53 Å
Cl ×2 at 0.5000 0.5000 0.5231
Volume 569.0 Å³ per formula unit, formation energy -21.28 eV per formula unit

---

### C2HCl11NSb
Space group P2_1/c (No. 14), 64 atoms in the conventional cell
Cell: a = 11.008 Å, b = 9.818 Å, c = 15.370 Å, β = 117.13 °
Sb ×4 at 0.2089 0.2885 0.7020; neighbours 6 Cl at 2.35–2.41 Å
H ×4 at 0.8760 0.1795 0.6854; neighbours 1 N at 1.03 Å
C ×4 at 0.6782 0.2410 0.5769; neighbours 1 N at 1.48 Å, 3 Cl at 1.76 Å
C ×4 at 0.7866 0.2714 0.7571; neighbours 1 N at 1.30 Å, 2 Cl at 1.66 Å
N ×4 at 0.7880 0.2268 0.6779; neighbours 1 H at 1.03 Å, 2 C at 1.30–1.48 Å
Cl ×4 at 0.0843 0.0989 0.7214; neighbours 1 Sb at 2.41 Å
Cl ×4 at 0.3297 0.4760 0.6827; neighbours 1 Sb at 2.37 Å
Cl ×4 at 0.2036 0.3930 0.8386; neighbours 1 Sb at 2.36 Å
Cl ×4 at 0.9995 0.3934 0.5987; neighbours 1 Sb at 2.36 Å
Cl ×4 at 0.4159 0.1825 0.8077; neighbours 1 Sb at 2.35 Å
Cl ×4 at 0.2105 0.1764 0.5662; neighbours 1 Sb at 2.37 Å
Cl ×4 at 0.5253 0.1692 0.5649; neighbours 1 C at 1.76 Å
Cl ×4 at 0.6563 0.4147 0.5452; neighbours 1 C at 1.76 Å
Cl ×4 at 0.7341 0.1516 0.5026; neighbours 1 C at 1.76 Å
Cl ×4 at 0.9241 0.2474 0.8642; neighbours 1 C at 1.67 Å
Cl ×4 at 0.6538 0.3524 0.7563; neighbours 1 C at 1.66 Å
Volume 369.6 Å³ per formula unit, formation energy -7.80 eV per formula unit

---

### C5H12Cl4N3Sb
Space group P2_1/c (No. 14), 200 atoms in the conventional cell
Cell: a = 16.914 Å, b = 9.899 Å, c = 14.846 Å, β = 106.91 °
Sb ×4 at 0.3344 0.4701 0.7317; neighbours 2 N at 2.06 Å, 4 Cl at 2.37–2.40 Å
Sb ×4 at 0.1694 0.8504 0.2162; neighbours 2 N at 2.08 Å, 4 Cl at 2.38 Å
H ×4 at 0.6827 0.1864 0.3563; neighbours 1 C at 1.08 Å
H ×4 at 0.4917 0.6444 0.3773; neighbours 1 C at 1.09 Å
H ×4 at 0.1509 0.3803 0.0695; neighbours 1 C at 1.09 Å
H ×4 at 0.4274 0.5485 0.9727; neighbours 1 C at 1.09 Å
H ×4 at 0.5864 0.9477 0.1594; neighbours 1 C at 1.09 Å
H ×4 at 0.3053 0.0708 0.8101; neighbours 1 C at 1.09 Å
H ×4 at 0.2069 0.3462 0.9880; neighbours 1 C at 1.09 Å
H ×4 at 0.8308 0.8226 0.6997; neighbours 1 C at 1.08 Å
H ×4 at 0.2577 0.9543 0.6599; neighbours 1 C at 1.09 Å
H ×4 at 0.0242 0.7893 0.8783; neighbours 1 C at 1.09 Å
H ×4 at 0.4743 0.2282 0.5366; neighbours 1 C at 1.09 Å
H ×4 at 0.0607 0.3506 0.7733; neighbours 1 C at 1.09 Å
H ×4 at 0.7959 0.0141 0.9925; neighbours 1 C at 1.08 Å
H ×4 at 0.3568 0.5233 0.4119; neighbours 1 C at 1.09 Å
H ×4 at 0.9834 0.7097 0.4753; neighbours 1 C at 1.08 Å
H ×4 at 0.1540 0.4082 0.4121; neighbours 1 C at 1.09 Å
H ×4 at 0.9012 0.6844 0.7288; neighbours 1 C at 1.09 Å
H ×4 at 0.0233 0.3583 0.0948; neighbours 1 C at 1.09 Å
H ×4 at 0.3636 0.5241 0.1677; neighbours 1 C at 1.09 Å
H ×4 at 0.5992 0.3198 0.9608; neighbours 1 C at 1.09 Å
H ×4 at 0.4796 0.6234 0.4921; neighbours 1 C at 1.09 Å
H ×4 at 0.6775 0.3996 0.0518; neighbours 1 C at 1.08 Å
H ×4 at 0.2580 0.3746 0.4778; neighbours 1 C at 1.09 Å
H ×4 at 0.9019 0.8257 0.5466; neighbours 1 C at 1.09 Å
C ×4 at 0.8456 0.8153 0.4882; neighbours 3 H at 1.09 Å, 1 N at 1.46 Å
C ×4 at 0.9745 0.7519 0.9046; neighbours 3 H at 1.08 Å, 1 N at 1.46 Å
C ×4 at 0.6538 0.2432 0.1808; neighbours 3 N at 1.34–1.36 Å
C ×4 at 0.1089 0.2098 0.2573; neighbours 3 H at 1.08 Å, 1 N at 1.45 Å
C ×4 at 0.4784 0.6954 0.4360; neighbours 3 H at 1.09 Å, 1 N at 1.46 Å
C ×4 at 0.1597 0.1358 0.1264; neighbours 3 N at 1.34–1.37 Å
C ×4 at 0.6138 0.1341 0.5303; neighbours 3 H at 1.08 Å, 1 N at 1.45 Å
C ×4 at 0.3184 0.5930 0.1819; neighbours 3 H at 1.08 Å, 1 N at 1.45 Å
C ×4 at 0.6437 0.5018 0.6595; neighbours 3 H at 1.09 Å, 1 N at 1.46 Å
C ×4 at 0.1983 0.0888 0.9820; neighbours 3 H at 1.08 Å, 1 N at 1.45 Å
N ×4 at 0.3989 0.7357 0.9047; neighbours 3 C at 1.34–1.46 Å
N ×4 at 0.6573 0.3807 0.7176; neighbours 3 C at 1.34–1.46 Å
N ×4 at 0.8318 0.8242 0.9564; neighbours 3 C at 1.34–1.46 Å
N ×4 at 0.2974 0.8447 0.2710; neighbours 1 C at 1.36 Å, 2 Sb at 2.07 Å
N ×4 at 0.2075 0.4651 0.6771; neighbours 1 C at 1.37 Å, 2 Sb at 2.06 Å
N ×4 at 0.8969 0.8019 0.8417; neighbours 3 C at 1.34–1.46 Å
Cl ×4 at 0.6349 0.4236 0.3994; neighbours 1 Sb at 2.40 Å
Cl ×4 at 0.5231 0.5016 0.1895; neighbours 1 Sb at 2.37 Å
Cl ×4 at 0.0263 0.5957 0.6549; neighbours 1 Sb at 2.38 Å
Cl ×4 at 0.6462 0.7401 0.3355; neighbours 1 Sb at 2.37 Å
Cl ×4 at 0.6742 0.6555 0.1332; neighbours 1 Sb at 2.40 Å
Cl ×4 at 0.8401 0.0845 0.6331; neighbours 1 Sb at 2.38 Å
Cl ×4 at 0.1597 0.7629 0.0643; neighbours 1 Sb at 2.38 Å
Cl ×4 at 0.1451 0.8743 0.7605; neighbours 1 Sb at 2.39 Å
Volume 297.3 Å³ per formula unit, formation energy -6.57 eV per formula unit

---

### C3H18Cl6N3Sb
Space group P2_1/c (No. 14), 124 atoms in the conventional cell
Cell: a = 12.809 Å, b = 7.981 Å, c = 18.214 Å, β = 127.01 °
Sb ×4 at 0.3688 0.8322 0.7759; neighbours 5 Cl at 2.47–2.86 Å
H ×4 at 0.2108 0.3111 0.1454; neighbours 1 N at 1.03 Å
H ×4 at 0.8065 0.6328 0.1317; neighbours 1 C at 1.09 Å
H ×4 at 0.9404 0.0582 0.3323; neighbours 1 N at 1.03 Å
H ×4 at 0.1425 0.5264 0.5608; neighbours 1 C at 1.09 Å
H ×4 at 0.7294 0.3341 0.5334; neighbours 1 N at 1.03 Å
H ×4 at 0.9081 0.7217 0.6275; neighbours 1 C at 1.09 Å
H ×4 at 0.3958 0.8850 0.0739; neighbours 1 N at 1.03 Å
H ×4 at 0.0338 0.5849 0.8327; neighbours 1 N at 1.03 Å
H ×4 at 0.7768 0.8680 0.9564; neighbours 1 C at 1.09 Å
H ×4 at 0.5058 0.8742 0.5952; neighbours 1 C at 1.09 Å
H ×4 at 0.3474 0.5919 0.0659; neighbours 1 C at 1.09 Å
H ×4 at 0.9684 0.0682 0.2533; neighbours 1 N at 1.03 Å
H ×4 at 0.2921 0.1334 0.1979; neighbours 1 N at 1.02 Å
H ×4 at 0.0594 0.1649 0.0051; neighbours 1 C at 1.09 Å
H ×4 at 0.6259 0.4299 0.0193; neighbours 1 C at 1.08 Å
H ×4 at 0.4195 0.6363 0.4943; neighbours 1 N at 1.02 Å
H ×4 at 0.8622 0.8396 0.8381; neighbours 1 N at 1.03 Å
H ×4 at 0.8320 0.6112 0.0462; neighbours 1 C at 1.09 Å
C ×4 at 0.8470 0.6078 0.4426; neighbours 3 H at 1.09 Å, 1 N at 1.48 Å
C ×4 at 0.5986 0.3623 0.9584; neighbours 3 H at 1.08 Å, 1 N at 1.48 Å
C ×4 at 0.8760 0.6486 0.1165; neighbours 3 H at 1.09 Å, 1 N at 1.48 Å
N ×4 at 0.3696 0.8172 0.0173; neighbours 3 H at 1.02 Å, 1 C at 1.48 Å
N ×4 at 0.7972 0.8168 0.8527; neighbours 3 H at 1.02 Å, 1 C at 1.48 Å
N ×4 at 0.0091 0.4595 0.8210; neighbours 3 H at 1.03 Å, 1 C at 1.48 Å
Cl ×4 at 0.7747 0.1356 0.7181; neighbours 1 Sb at 2.47 Å
Cl ×4 at 0.5450 0.0583 0.7799; neighbours 1 Sb at 2.86 Å
Cl ×4 at 0.6988 0.5698 0.6741; neighbours 1 Sb at 2.47 Å
Cl ×4 at 0.5524 0.7803 0.9454; neighbours 1 Sb at 2.55 Å
Cl ×4 at 0.0599 0.8505 0.8715
Cl ×4 at 0.1629 0.9168 0.6017; neighbours 1 Sb at 2.72 Å
Volume 371.7 Å³ per formula unit, formation energy -16.53 eV per formula unit